# Relaxed crystal structures (calculated, machine-learned potential, ±0.05 eV/atom)

### Mg4Si7
Space group Cm (No. 8), 44 atoms in the conventional cell
Cell: a = 30.447 Å, b = 3.918 Å, c = 6.547 Å, β = 93.12 °
Mg ×2 at 0.1849 0.0000 0.8232; neighbours 10 Si at 2.86–3.02 Å, 3 Mg at 3.23–3.48 Å
Mg ×2 at 0.3893 0.0000 0.5551; neighbours 3 Si at 2.60–2.87 Å, 8 Mg at 2.99–3.21 Å
Mg ×2 at 0.4569 0.5000 0.7145; neighbours 6 Si at 2.67–2.96 Å, 4 Mg at 2.99–3.31 Å
Mg ×2 at 0.3163 0.5000 0.3472; neighbours 8 Si at 2.80–3.02 Å, 6 Mg at 3.21–3.50 Å
Mg ×2 at 0.2283 0.0000 0.3263; neighbours 10 Si at 2.84–3.03 Å, 3 Mg at 3.32–3.48 Å
Mg ×2 at 0.1004 0.5000 0.7968; neighbours 10 Si at 2.80–2.97 Å, 2 Mg at 3.23 Å
Mg ×2 at 0.4331 0.5000 0.2525; neighbours 8 Si at 2.80–3.08 Å, 4 Mg at 3.07–3.41 Å
Mg ×2 at 0.3545 0.5000 0.8605; neighbours 8 Si at 2.81–2.98 Å, 6 Mg at 3.03–3.50 Å
Si ×2 at 0.1680 0.5000 0.4984; neighbours 4 Si at 2.46–2.49 Å, 5 Mg at 2.91–2.95 Å
Si ×2 at 0.1639 0.5000 0.1215; neighbours 4 Si at 2.46–2.52 Å, 5 Mg at 2.80–3.03 Å
Si ×2 at 0.1172 0.0000 0.4961; neighbours 4 Si at 2.42–2.49 Å, 3 Mg at 2.84–2.89 Å
Si ×2 at 0.1137 0.0000 0.1258; neighbours 4 Si at 2.41–2.49 Å, 3 Mg at 2.92–3.02 Å
Si ×2 at 0.3672 0.0000 0.1652; neighbours 2 Si at 2.37–2.40 Å, 7 Mg at 2.60–2.84 Å
Si ×2 at 0.4269 0.0000 0.9465; neighbours 2 Si at 2.37–2.45 Å, 7 Mg at 2.67–2.98 Å
Si ×2 at 0.0398 0.0000 0.9738; neighbours 4 Si at 2.41–2.47 Å, 3 Mg at 2.96 Å
Si ×2 at 0.2429 0.5000 0.0241; neighbours 4 Si at 2.48–2.52 Å, 5 Mg at 2.84–2.99 Å
Si ×2 at 0.2980 0.0000 0.6432; neighbours 3 Si at 2.44–2.55 Å, 6 Mg at 2.83–2.93 Å
Si ×2 at 0.4979 0.0000 0.4680; neighbours 3 Si at 2.42–2.50 Å, 4 Mg at 2.87–3.07 Å
Si ×2 at 0.0419 0.0000 0.5974; neighbours 4 Si at 2.42–2.50 Å, 3 Mg at 2.74–2.91 Å
Si ×2 at 0.2442 0.5000 0.6461; neighbours 4 Si at 2.46–2.55 Å, 5 Mg at 2.89–3.02 Å
Si ×2 at 0.2938 0.0000 0.0139; neighbours 4 Si at 2.40–2.50 Å, 5 Mg at 2.91–2.98 Å
Si ×2 at 0.0020 0.5000 0.1002; neighbours 4 Si at 2.42–2.45 Å, 2 Mg at 3.08 Å
Volume 195.0 Å³ per formula unit, formation energy 0.147 eV/atom

### MgSi2
Space group Cm (No. 8), 24 atoms in the conventional cell
Cell: a = 24.402 Å, b = 3.719 Å, c = 5.358 Å, β = 102.31 °
Mg ×2 at 0.7972 0.0000 0.7244; neighbours 5 Si at 2.68–2.98 Å, 2 Mg at 3.13–3.28 Å
Mg ×2 at 0.6806 0.5000 0.3652; neighbours 8 Si at 2.84–3.08 Å, 2 Mg at 3.48 Å
Mg ×2 at 0.5689 0.0000 0.0218; neighbours 7 Si at 2.77–2.97 Å, 2 Mg at 3.48 Å
Mg ×2 at 0.8708 0.0000 0.2793; neighbours 5 Si at 2.68–3.03 Å, 2 Mg at 3.13–3.28 Å
Si ×2 at 0.6379 0.5000 0.8296; neighbours 3 Si at 2.36 Å, 4 Mg at 2.84–2.90 Å
Si ×2 at 0.7370 0.5000 0.9371; neighbours 3 Si at 2.36 Å, 4 Mg at 2.76–3.08 Å
Si ×2 at 0.9248 0.5000 0.6089; neighbours 3 Si at 2.33–2.35 Å, 2 Mg at 2.71 Å
Si ×2 at 0.9972 0.0000 0.1638; neighbours 3 Si at 2.35 Å, 2 Mg at 2.77 Å
Si ×2 at 0.7588 0.0000 0.2165; neighbours 2 Si at 2.38 Å, 5 Mg at 2.68–2.98 Å
Si ×2 at 0.6066 0.0000 0.5612; neighbours 3 Si at 2.37–2.40 Å, 4 Mg at 2.81–2.94 Å
Si ×2 at 0.5060 0.0000 0.4388; neighbours 4 Si at 2.35–2.40 Å, 1 Mg at 2.97 Å
Si ×2 at 0.9124 0.0000 0.8536; neighbours 3 Si at 2.33–2.36 Å, 3 Mg at 2.69–3.03 Å
Volume 59.4 Å³ per formula unit, formation energy 0.065 eV/atom

### MgSi2
Space group Pm (No. 6), 12 atoms in the conventional cell
Cell: a = 6.096 Å, b = 3.731 Å, c = 10.386 Å, β = 101.79 °
Mg ×1 at 0.9250 0.5000 0.9120; neighbours 7 Si at 2.69–3.13 Å, 2 Mg at 3.42 Å
Mg ×1 at 0.6764 0.0000 0.1184; neighbours 7 Si at 2.64–2.98 Å, 3 Mg at 3.24–3.42 Å
Mg ×1 at 0.9331 0.0000 0.4239; neighbours 6 Si at 2.73–3.09 Å, 3 Mg at 3.24–3.40 Å
Mg ×1 at 0.3772 0.5000 0.5752; neighbours 6 Si at 2.73–3.11 Å, 2 Mg at 3.40 Å
Si ×1 at 0.1173 0.0000 0.1499; neighbours 3 Si at 2.36–2.45 Å, 3 Mg at 2.64–3.13 Å
Si ×1 at 0.4844 0.5000 0.9120; neighbours 3 Si at 2.34–2.36 Å, 3 Mg at 2.69–2.90 Å
Si ×1 at 0.8328 0.5000 0.6112; neighbours 2 Si at 2.34 Å, 4 Mg at 2.73–3.06 Å
Si ×1 at 0.5814 0.5000 0.3246; neighbours 3 Si at 2.43–2.54 Å, 5 Mg at 2.87–3.11 Å
Si ×1 at 0.3947 0.0000 0.7758; neighbours 3 Si at 2.34 Å, 2 Mg at 2.78 Å
Si ×1 at 0.3226 0.5000 0.0995; neighbours 4 Si at 2.36–2.54 Å, 3 Mg at 2.78–2.83 Å
Si ×1 at 0.3543 0.0000 0.3706; neighbours 3 Si at 2.43–2.45 Å, 3 Mg at 2.73–2.81 Å
Si ×1 at 0.0010 0.0000 0.7272; neighbours 3 Si at 2.34 Å, 3 Mg at 2.78–3.09 Å
Volume 57.8 Å³ per formula unit, formation energy 0.168 eV/atom

### Mg5Si6
Space group P2_1/m (No. 11), 22 atoms in the conventional cell
Cell: a = 7.042 Å, b = 4.102 Å, c = 14.549 Å, β = 103.66 °
Mg ×2 at 0.6766 0.2500 0.7646; neighbours 4 Si at 2.60–2.84 Å, 8 Mg at 3.13–3.29 Å
Mg ×2 at 0.5435 0.2500 0.4040; neighbours 5 Si at 2.67–2.92 Å, 4 Mg at 3.29–3.44 Å
Mg ×2 at 0.0590 0.2500 0.0916; neighbours 6 Si at 2.84–3.03 Å, 5 Mg at 3.20–3.32 Å
Mg ×2 at 0.0657 0.2500 0.3203; neighbours 8 Si at 2.75–3.10 Å, 5 Mg at 3.18–3.39 Å
Mg ×2 at 0.6091 0.2500 0.1769; neighbours 8 Si at 2.85–3.11 Å, 4 Mg at 3.13–3.44 Å
Si ×2 at 0.2671 0.2500 0.6859; neighbours 2 Si at 2.42 Å, 7 Mg at 2.84–3.10 Å
Si ×2 at 0.0865 0.2500 0.8082; neighbours 2 Si at 2.37–2.42 Å, 7 Mg at 2.81–2.94 Å
Si ×2 at 0.7045 0.2500 0.5893; neighbours 1 Si at 2.32 Å, 6 Mg at 2.60–2.75 Å
Si ×2 at 0.6675 0.2500 0.9496; neighbours 3 Si at 2.46–2.49 Å, 6 Mg at 2.71–3.11 Å
Si ×2 at 0.0000 0.7500 0.4549; neighbours 4 Si at 2.32–2.44 Å, 2 Mg at 2.95 Å
Si ×2 at 0.3178 0.2500 0.9558; neighbours 4 Si at 2.37–2.49 Å, 3 Mg at 2.94–2.99 Å
Volume 204.2 Å³ per formula unit, formation energy 0.059 eV/atom

### Mg3Si4
Space group Cm (No. 8), 28 atoms in the conventional cell
Cell: a = 19.255 Å, b = 3.435 Å, c = 8.075 Å, β = 90.08 °
Mg ×2 at 0.1685 0.5000 0.5890; neighbours 6 Si at 2.74–2.94 Å, 4 Mg at 3.43–3.45 Å
Mg ×2 at 0.1461 0.5000 0.0791; neighbours 6 Si at 2.71–2.93 Å, 7 Mg at 3.11–3.43 Å
Mg ×2 at 0.0552 0.0000 0.8427; neighbours 6 Si at 2.68–2.85 Å, 6 Mg at 3.11–3.45 Å
Mg ×2 at 0.3013 0.5000 0.9198; neighbours 6 Si at 2.75–3.01 Å, 3 Mg at 3.25–3.43 Å
Mg ×2 at 0.0526 0.0000 0.3187; neighbours 5 Si at 2.73–2.77 Å, 6 Mg at 3.15–3.43 Å
Mg ×2 at 0.4011 0.0000 0.3370; neighbours 8 Si at 2.73–3.09 Å, 4 Mg at 3.39–3.43 Å
Si ×2 at 0.0205 0.5000 0.5763; neighbours 2 Si at 2.42 Å, 6 Mg at 2.77–3.00 Å
Si ×2 at 0.4367 0.5000 0.6438; neighbours 5 Si at 2.37–2.52 Å, 3 Mg at 2.79–3.09 Å
Si ×2 at 0.4148 0.0000 0.8654; neighbours 3 Si at 2.37–2.52 Å, 2 Mg at 2.82 Å
Si ×2 at 0.4958 0.0000 0.0865; neighbours 1 Si at 2.37 Å, 6 Mg at 2.73–2.89 Å
Si ×2 at 0.1943 0.0000 0.3219; neighbours 2 Si at 2.36 Å, 5 Mg at 2.73–2.80 Å
Si ×2 at 0.1942 0.0000 0.8460; neighbours 7 Mg at 2.68–2.75 Å
Si ×2 at 0.3202 0.5000 0.5498; neighbours 2 Si at 2.37–2.41 Å, 4 Mg at 2.89–3.01 Å
Si ×2 at 0.2755 0.5000 0.2708; neighbours 3 Si at 2.36–2.41 Å, 4 Mg at 2.88–3.01 Å
Volume 133.5 Å³ per formula unit, formation energy 0.171 eV/atom

### Mg3Si4
Space group P1 (No. 1), 14 atoms in the conventional cell
Cell: a = 5.767 Å, b = 6.308 Å, c = 7.967 Å, α = 110.61 °, β = 92.56 °, γ = 98.34 °
Mg ×1 at 0.7607 0.5620 0.4123; neighbours 7 Si at 2.74–3.02 Å, 5 Mg at 3.05–3.42 Å
Mg ×1 at 0.3148 0.8640 0.5521; neighbours 5 Si at 2.71–3.07 Å, 5 Mg at 3.23–3.42 Å
Mg ×1 at 0.6787 0.3125 0.0040; neighbours 6 Si at 2.61–2.90 Å, 4 Mg at 3.05–3.47 Å
Mg ×1 at 0.5998 0.7361 0.8777; neighbours 6 Si at 2.68–2.93 Å, 5 Mg at 3.14–3.40 Å
Mg ×1 at 0.9228 0.0603 0.3744; neighbours 7 Si at 2.66–3.09 Å, 4 Mg at 3.23–3.42 Å
Mg ×1 at 0.1311 0.9763 0.9645; neighbours 5 Si at 2.71–2.98 Å, 5 Mg at 3.14–3.47 Å
Si ×1 at 0.2188 0.4108 0.9273; neighbours 3 Si at 2.41–2.51 Å, 3 Mg at 2.84–2.92 Å
Si ×1 at 0.1380 0.5265 0.6714; neighbours 3 Si at 2.43–2.45 Å, 5 Mg at 2.71–3.09 Å
Si ×1 at 0.0496 0.6684 0.1729; neighbours 2 Si at 2.40 Å, 5 Mg at 2.66–3.07 Å
Si ×1 at 0.4705 0.7039 0.1983; neighbours 3 Si at 2.40–2.51 Å, 5 Mg at 2.76–3.09 Å
Si ×1 at 0.8165 0.9759 0.6938; neighbours 1 Si at 2.39 Å, 6 Mg at 2.68–2.95 Å
Si ×1 at 0.7417 0.3372 0.6886; neighbours 3 Si at 2.36–2.45 Å, 4 Mg at 2.61–3.01 Å
Si ×1 at 0.3900 0.2709 0.5001; neighbours 3 Si at 2.36–2.43 Å, 3 Mg at 2.72–2.89 Å
Si ×1 at 0.5135 0.0953 0.2092; neighbours 2 Si at 2.38–2.42 Å, 5 Mg at 2.61–2.93 Å
Volume 133.5 Å³ per formula unit, formation energy 0.127 eV/atom

# Relaxed crystal structure (±0.05 eV per atom)

### Mg3Si4
Space group P1 (No. 1), 14 atoms in the conventional cell
Cell: a = 5.935 Å, b = 6.198 Å, c = 7.531 Å, α = 96.42 °, β = 104.02 °, γ = 100.82 °
Mg ×1; neighbours 6 Si at 2.67–3.12 Å, 3 Mg at 3.10–3.48 Å
Mg ×1; neighbours 5 Si at 2.80–3.10 Å, 4 Mg at 3.13–3.37 Å
Mg ×1; neighbours 6 Si at 2.69–2.91 Å, 5 Mg at 3.06–3.51 Å
Mg ×1; neighbours 6 Si at 2.66–3.02 Å, 5 Mg at 2.92–3.37 Å
Mg ×1; neighbours 6 Si at 2.64–3.05 Å, 3 Mg at 3.06–3.48 Å
Mg ×1; neighbours 5 Si at 2.76–3.06 Å, 6 Mg at 2.92–3.51 Å
Si ×1; neighbours 2 Si at 2.37–2.42 Å, 6 Mg at 2.69–3.12 Å
Si ×1; neighbours 3 Si at 2.41 Å, 4 Mg at 2.76–3.06 Å
Si ×1; neighbours 2 Si at 2.49–2.53 Å, 5 Mg at 2.64–3.02 Å
Si ×1; neighbours 3 Si at 2.39–2.49 Å, 4 Mg at 2.72–3.04 Å
Si ×1; neighbours 2 Si at 2.40 Å, 5 Mg at 2.66–3.02 Å
Si ×1; neighbours 3 Si at 2.36–2.43 Å, 3 Mg at 2.67–3.05 Å
Si ×1; neighbours 4 Si at 2.36–2.53 Å, 2 Mg at 2.71–2.80 Å
Si ×1; neighbours 3 Si at 2.40–2.53 Å, 5 Mg at 2.87–3.10 Å
Volume 130.2 Å³ per formula unit, formation energy 0.83 eV per formula unit